## Relaxed crystal structures (calculated, machine-learned potential, ±5 kJ/mol per atom)

Mo3MnB4
Space group Pm (No. 6), 8 atoms in the conventional cell
Cell: a = 4.440 Å, b = 3.039 Å, c = 6.280 Å, β = 110.66 °
Mn ×1 at 0.7190 0.0000 0.9306
B ×1 at 0.1205 0.0000 0.2761
B ×1 at 0.1157 0.0000 0.7826
B ×1 at 0.8706 0.5000 0.7246
B ×1 at 0.8772 0.5000 0.2123
Mo ×1 at 0.7127 0.0000 0.4275
Mo ×1 at 0.2921 0.5000 0.0689
Mo ×1 at 0.2922 0.5000 0.5773
Volume 79.3 Å³ per formula unit, formation energy -349 kJ/mol

Mo2MnB2
Space group P4/mbm (No. 127), 10 atoms in the conventional cell
Cell: a = 5.799 Å, c = 3.142 Å
Mn ×2 at 0.0000 0.0000 0.0000
B ×4 at 0.6123 0.1123 0.0000
Mo ×4 at 0.1779 0.6779 0.5000
Volume 52.8 Å³ per formula unit, formation energy -226 kJ/mol

Mo3Mn3B4
Space group Amm2 (No. 38), 20 atoms in the conventional cell
Cell: a = 3.130 Å, b = 8.103 Å, c = 8.043 Å
Mn ×4 at 0.0000 0.2532 0.7518
Mn ×2 at 0.5000 0.5000 0.8223
B ×2 at 0.0000 0.5000 0.3881
B ×2 at 0.0000 0.5000 0.6217
B ×4 at 0.0000 0.6109 0.9925
Mo ×2 at 0.5000 0.5000 0.1749
Mo ×4 at 0.5000 0.1776 0.0022
Volume 102.0 Å³ per formula unit, formation energy -412 kJ/mol

MoMn2B4
Space group Immm (No. 71), 14 atoms in the conventional cell
Cell: a = 3.003 Å, b = 3.095 Å, c = 12.877 Å
Mn ×4 at 0.0000 0.5000 0.6867
B ×4 at 0.0000 0.5000 0.8544
B ×4 at 0.5000 0.5000 0.9289
Mo ×2 at 0.0000 0.0000 0.0000
Volume 59.8 Å³ per formula unit, formation energy -289 kJ/mol

NaMnBO3
Space group P-1 (No. 2), 12 atoms in the conventional cell
Cell: a = 5.085 Å, b = 5.106 Å, c = 5.760 Å, α = 83.24 °, β = 79.91 °, γ = 60.77 °
Na ×2 at 0.6570 0.1747 0.2526
Mn ×1 at 0.0000 0.5000 0.0000
Mn ×1 at 0.0000 0.5000 0.5000
B ×2 at 0.3272 0.8386 0.2513
O ×2 at 0.1383 0.1439 0.2644
O ×2 at 0.2188 0.6571 0.1962
O ×2 at 0.6239 0.7172 0.2932
Volume 64.2 Å³ per formula unit, formation energy -1370 kJ/mol

Na3MnBPO7
Space group P2_1/m (No. 11), 26 atoms in the conventional cell
Cell: a = 5.103 Å, b = 6.877 Å, c = 8.645 Å, β = 92.03 °
Na ×2 at 0.7283 0.2500 0.5791
Na ×4 at 0.2438 0.0092 0.7627
Mn ×2 at 0.7187 0.7500 0.8368
B ×2 at 0.7779 0.7500 0.5676
P ×2 at 0.7771 0.2500 0.9188
O ×2 at 0.1904 0.2500 0.5840
O ×2 at 0.5366 0.7500 0.6397
O ×2 at 0.9779 0.7500 0.6830
O ×2 at 0.0744 0.2500 0.9662
O ×2 at 0.3769 0.7500 0.9319
O ×4 at 0.7139 0.0707 0.8203
Volume 151.6 Å³ per formula unit, formation energy -3062 kJ/mol

Na6Mn2B4SO16
Space group Fd-3 (No. 203), 232 atoms in the conventional cell, origin choice 2
Cell: a = 13.669 Å
Na ×48 at 0.6250 0.6250 0.3432
Mn ×16 at 0.2500 0.5000 0.2500
B ×32 at 0.5392 0.7108 0.5392
S ×8 at 0.6250 0.6250 0.1250
O ×96 at 0.0242 0.4795 0.8648
O ×32 at 0.5625 0.5625 0.0625
Volume 319.2 Å³ per formula unit, formation energy -6334 kJ/mol

NdMnB4
Space group Pbam (No. 55), 24 atoms in the conventional cell
Cell: a = 5.991 Å, b = 11.594 Å, c = 3.488 Å
Nd ×4 at 0.1241 0.3491 0.5000
Mn ×4 at 0.1259 0.0831 0.5000
B ×4 at 0.2772 0.1824 0.0000
B ×4 at 0.3587 0.0326 0.0000
B ×4 at 0.3885 0.4545 0.0000
B ×4 at 0.4750 0.3113 0.0000
Volume 60.6 Å³ per formula unit, formation energy -339 kJ/mol